Crystal structures (calculated, machine-learned potential, ±1.2 kcal/mol per atom)

RbPbPS4
Space group P2_12_12_1 (No. 19), 28 atoms in the conventional cell
Cell: a = 6.394 Å, b = 6.690 Å, c = 17.150 Å
Rb ×4 at 0.0101 0.5047 0.0425; neighbours 9 S at 3.36–4.08 Å
P ×4 at 0.2193 0.5129 0.3478; neighbours 4 S at 2.03–2.06 Å
Pb ×4 at 0.2881 0.9690 0.2299; neighbours 7 S at 2.91–3.27 Å
S ×4 at 0.3485 0.4616 0.7306; neighbours 1 P at 2.06 Å, 2 Pb at 2.93–3.01 Å, 1 Rb at 3.36 Å
S ×4 at 0.4028 0.7507 0.3754; neighbours 1 P at 2.03 Å, 2 Pb at 2.98–3.27 Å, 2 Rb at 3.38–3.44 Å
S ×4 at 0.8878 0.2409 0.6330; neighbours 1 P at 2.04 Å, 2 Pb at 3.00–3.12 Å, 2 Rb at 3.43–3.46 Å
S ×4 at 0.9541 0.5064 0.4129; neighbours 1 P at 2.03 Å, 1 Pb at 2.91 Å, 4 Rb at 3.43–4.08 Å
Volume 183.4 Å³ per formula unit, formation energy -126 kcal/mol

Li2TiGeO5
Space group P4/nmm (No. 129), 18 atoms in the conventional cell, origin choice 2
Cell: a = 6.601 Å, c = 4.377 Å
Li ×4 at 0.0000 0.0000 0.5000; neighbours 4 O at 2.03 Å
Ti ×2 at 0.2500 0.2500 0.1107; neighbours 6 O at 1.70–2.68 Å
Ge ×2 at 0.7500 0.2500 0.0000; neighbours 4 O at 1.74 Å
O ×8 at 0.7500 0.4633 0.7656; neighbours 1 Ge at 1.74 Å, 1 Ti at 1.97 Å, 2 Li at 2.03 Å
O ×2 at 0.7500 0.7500 0.2774; neighbours 2 Ti at 1.70–2.68 Å
Volume 95.4 Å³ per formula unit, formation energy -542 kcal/mol

Zn3Cu3Te2O12
Space group I2_13 (No. 199), 80 atoms in the conventional cell
Cell: a = 9.547 Å
Zn ×12 at 0.2500 0.0355 0.5000; neighbours 6 O at 2.02–2.30 Å
Cu ×12 at 0.7500 0.9680 0.5000; neighbours 6 O at 1.93–2.34 Å
Te ×8 at 0.7534 0.2466 0.7466; neighbours 6 O at 1.91–1.93 Å
O ×24 at 0.1106 0.8684 0.1708; neighbours 1 Te at 1.93 Å, 2 Zn at 2.02–2.30 Å, 1 Cu at 2.04 Å
O ×24 at 0.8937 0.1263 0.8246; neighbours 1 Te at 1.91 Å, 2 Cu at 1.93–2.34 Å, 1 Zn at 2.05 Å
Volume 217.5 Å³ per formula unit, formation energy -589 kcal/mol
Same arrangement of atoms: Co3Cu3Te2O12

RbCuP3O9
Space group P2_1/c (No. 14), 56 atoms in the conventional cell
Cell: a = 5.138 Å, b = 11.487 Å, c = 12.976 Å, β = 97.41 °
Rb ×4 at 0.5768 0.1691 0.2469; neighbours 11 O at 2.80–3.54 Å
Cu ×2 at 0.5000 0.0000 0.5000; neighbours 6 O at 1.96–2.36 Å
Cu ×2 at 0.5000 0.0000 0.0000; neighbours 6 O at 1.92–2.44 Å
P ×4 at 0.9905 0.9075 0.3660; neighbours 4 O at 1.47–1.61 Å
P ×4 at 0.0258 0.9223 0.1412; neighbours 4 O at 1.47–1.61 Å
P ×4 at 0.7496 0.7530 0.5077; neighbours 4 O at 1.48–1.59 Å
O ×4 at 0.8286 0.0081 0.3882; neighbours 1 P at 1.47 Å, 1 Cu at 2.36 Å, 1 Rb at 2.80 Å
O ×4 at 0.7197 0.4067 0.1034; neighbours 1 P at 1.49 Å, 1 Cu at 1.96 Å, 1 Rb at 3.44 Å
O ×4 at 0.6951 0.4553 0.3430; neighbours 1 P at 1.47 Å, 1 Cu at 2.44 Å, 2 Rb at 2.99–3.54 Å
O ×4 at 0.5489 0.6630 0.4745; neighbours 1 P at 1.48 Å, 1 Cu at 1.92 Å, 1 Rb at 2.86 Å
O ×4 at 0.9964 0.8037 0.0757; neighbours 2 P at 1.59 Å, 1 Rb at 3.35 Å
O ×4 at 0.6656 0.6436 0.0640; neighbours 1 P at 1.49 Å, 1 Cu at 1.99 Å, 1 Rb at 2.91 Å
O ×4 at 0.9362 0.8709 0.2461; neighbours 2 P at 1.60 Å, 2 Rb at 3.40–3.52 Å
O ×4 at 0.8711 0.7890 0.4064; neighbours 2 P at 1.58–1.61 Å, 1 Rb at 3.16 Å
O ×4 at 0.8286 0.4900 0.5966; neighbours 1 P at 1.49 Å, 1 Cu at 1.97 Å, 1 Rb at 3.08 Å
Volume 189.9 Å³ per formula unit, formation energy -739 kcal/mol

PrSb2
Space group Cmce (No. 64), 24 atoms in the conventional cell
Cell: a = 6.206 Å, b = 6.087 Å, c = 18.113 Å
Pr ×8 at 0.0000 0.3622 0.8896; neighbours 9 Sb at 3.14–3.44 Å, 5 Pr at 4.34 Å
Sb ×8 at 0.0000 0.3655 0.5632; neighbours 1 Sb at 2.81 Å, 5 Pr at 3.14–3.44 Å
Sb ×8 at 0.2500 0.6269 0.7500; neighbours 4 Sb at 3.04–3.10 Å, 4 Pr at 3.29–3.38 Å
Volume 85.5 Å³ per formula unit, formation energy -70 kcal/mol

SrCeVO4
Space group I4mm (No. 107), 14 atoms in the conventional cell
Cell: a = 3.842 Å, c = 12.464 Å
Sr ×2 at 0.0000 0.0000 0.3569; neighbours 9 O at 2.39–2.74 Å
Ce ×2 at 0.5000 0.5000 0.1425; neighbours 9 O at 2.29–2.73 Å
V ×2 at 0.5000 0.5000 0.4981; neighbours 6 O at 1.92–2.14 Å
O ×4 at 0.5000 0.0000 0.0054; neighbours 2 V at 1.92 Å, 2 Ce at 2.57 Å, 2 Sr at 2.67 Å
O ×2 at 0.0000 0.0000 0.1653; neighbours 1 V at 2.08 Å, 1 Sr at 2.39 Å, 4 Ce at 2.73 Å
O ×2 at 0.5000 0.5000 0.3264; neighbours 1 V at 2.14 Å, 1 Ce at 2.29 Å, 4 Sr at 2.74 Å
Volume 92.0 Å³ per formula unit, formation energy -522 kcal/mol
Same arrangement of atoms: CaCoNdO4, SrPrVO4, SrNdGaO4, SrNiEuO4

Mg3Si4
Space group P1 (No. 1), 14 atoms in the conventional cell
Cell: a = 5.832 Å, b = 6.021 Å, c = 8.064 Å, α = 75.08 °, β = 72.45 °, γ = 83.20 °
Mg ×1 at 0.5260 0.4534 0.5812; neighbours 6 Si at 2.71–3.02 Å, 5 Mg at 3.08–3.26 Å
Mg ×1 at 0.9983 0.6623 0.5802; neighbours 4 Si at 2.56–2.73 Å, 5 Mg at 3.13–3.35 Å
Mg ×1 at 0.4038 0.2254 0.0957; neighbours 7 Si at 2.70–3.10 Å, 3 Mg at 3.04–3.41 Å
Mg ×1 at 0.1990 0.7594 0.1626; neighbours 5 Si at 2.65–3.04 Å, 4 Mg at 3.04–3.41 Å
Mg ×1 at 0.4354 0.9766 0.5402; neighbours 8 Si at 2.63–3.07 Å, 4 Mg at 3.04–3.24 Å
Mg ×1 at 0.0743 0.1469 0.8460; neighbours 3 Si at 2.80–2.93 Å, 5 Mg at 3.04–3.35 Å
Si ×1 at 0.8029 0.5253 0.0782; neighbours 4 Si at 2.42–2.45 Å, 1 Mg at 3.06 Å
Si ×1 at 0.6113 0.8010 0.2579; neighbours 2 Si at 2.43 Å, 4 Mg at 2.63–2.86 Å
Si ×1 at 0.1781 0.6562 0.8573; neighbours 2 Si at 2.42–2.43 Å, 5 Mg at 2.73–2.94 Å
Si ×1 at 0.5972 0.6466 0.8476; neighbours 3 Si at 2.40–2.42 Å, 5 Mg at 2.65–3.07 Å
Si ×1 at 0.8640 0.1183 0.2163; neighbours 3 Si at 2.37–2.45 Å, 5 Mg at 2.76–3.10 Å
Si ×1 at 0.9334 0.1055 0.4940; neighbours 3 Si at 2.32–2.46 Å, 4 Mg at 2.59–3.05 Å
Si ×1 at 0.2314 0.3712 0.4015; neighbours 1 Si at 2.32 Å, 5 Mg at 2.56–2.71 Å
Si ×1 at 0.6450 0.0524 0.7945; neighbours 2 Si at 2.40–2.46 Å, 4 Mg at 2.73–2.83 Å
Volume 130.3 Å³ per formula unit, formation energy 16 kcal/mol

CaMn3O7
Space group C2/m (No. 12), 44 atoms in the conventional cell
Cell: a = 12.031 Å, b = 7.230 Å, c = 5.508 Å, β = 115.53 °
Ca ×4 at 0.7486 0.0000 0.5028; neighbours 11 O at 2.33–2.91 Å
Mn ×8 at 0.5019 0.7469 0.2540; neighbours 6 O at 1.82–1.98 Å, 3 Mn at 2.73–2.78 Å
Mn ×4 at 0.7500 0.2500 0.0000; neighbours 6 O at 1.85–1.94 Å, 2 Mn at 2.74 Å
O ×8 at 0.6198 0.2145 0.1057; neighbours 3 Mn at 1.91–1.94 Å, 2 Ca at 2.58–2.91 Å
O ×8 at 0.3732 0.2780 0.3676; neighbours 3 Mn at 1.91–1.98 Å, 2 Ca at 2.52–2.76 Å
O ×4 at 0.2456 0.0000 0.0686; neighbours 2 Mn at 1.85 Å, 1 Ca at 2.33 Å
O ×4 at 0.4790 0.0000 0.6715; neighbours 2 Mn at 1.87 Å, 1 Ca at 2.48 Å
O ×4 at 0.0266 0.0000 0.2427; neighbours 2 Mn at 1.82 Å, 1 Ca at 2.45 Å
Volume 108.1 Å³ per formula unit, formation energy -489 kcal/mol

* * *

Crystal structures (±3 kJ/mol per atom)

### LiSn3NbP6O24
Space group R3 (No. 146), 105 atoms in the conventional cell
Cell: a = 8.442 Å, c = 22.330 Å
Li ×3 at 0.3333 0.6667 0.6848; neighbours 3 O at 2.14 Å
Nb ×3 at 0.0000 0.0000 0.8562; neighbours 6 O at 1.95 Å
Sn ×3 at 0.3333 0.6667 0.8127; neighbours 6 O at 1.97–2.04 Å
Sn ×3 at 0.6667 0.3333 0.6881; neighbours 6 O at 2.01 Å
Sn ×3 at 0.6667 0.3333 0.9790; neighbours 6 O at 1.99–2.01 Å
P ×9 at 0.7083 0.7151 0.7475; neighbours 4 O at 1.52–1.55 Å
P ×9 at 0.0481 0.6682 0.9178; neighbours 4 O at 1.51–1.55 Å
O ×9 at 0.5556 0.8142 0.9690; neighbours 1 P at 1.52 Å, 1 Sn at 2.03 Å
O ×9 at 0.5031 0.6477 0.7521; neighbours 1 P at 1.53 Å, 1 Sn at 2.04 Å, 1 Li at 2.14 Å
O ×9 at 0.7428 0.5568 0.7391; neighbours 1 P at 1.52 Å, 1 Sn at 2.01 Å
O ×9 at 0.8069 0.8140 0.8061; neighbours 1 P at 1.55 Å, 1 Nb at 1.95 Å
O ×9 at 0.1323 0.6625 0.8585; neighbours 1 P at 1.51 Å, 1 Sn at 1.97 Å
O ×9 at 0.9822 0.8088 0.9105; neighbours 1 P at 1.55 Å, 1 Nb at 1.96 Å
O ×9 at 0.8877 0.4790 0.9286; neighbours 1 P at 1.51 Å, 1 Sn at 1.99 Å
O ×9 at 0.0759 0.2232 0.6966; neighbours 1 P at 1.52 Å, 1 Sn at 2.01 Å
Volume 459.4 Å³ per formula unit, formation energy -8244 kJ/mol

### K2MgCo2O4
Space group P1 (No. 1), 9 atoms in the conventional cell
Cell: a = 3.335 Å, b = 6.285 Å, c = 7.653 Å, α = 102.55 °, β = 102.12 °, γ = 104.94 °
K ×1 at 0.4890 0.7884 0.1904; neighbours 6 O at 2.77–3.04 Å
K ×1 at 0.4828 0.1730 0.7573; neighbours 6 O at 2.61–3.16 Å
Mg ×1 at 0.8863 0.3431 0.4346; neighbours 4 O at 1.96–2.02 Å
Co ×1 at 0.1951 0.2400 0.1412; neighbours 4 O at 1.90–2.04 Å
Co ×1 at 0.6970 0.6944 0.7739; neighbours 3 O at 1.78–1.98 Å
O ×1 at 0.9819 0.9710 0.9338; neighbours 2 Co at 1.78–1.90 Å, 4 K at 2.61–3.04 Å
O ×1 at 0.1024 0.5386 0.6938; neighbours 2 Co at 1.87–1.98 Å, 1 Mg at 1.96 Å, 2 K at 2.87–2.98 Å
O ×1 at 0.8086 0.4235 0.1903; neighbours 2 Co at 1.98 Å, 1 Mg at 2.02 Å, 3 K at 2.77–3.16 Å
O ×1 at 0.2795 0.1673 0.3906; neighbours 2 Mg at 1.96 Å, 1 Co at 2.04 Å, 3 K at 2.74–2.91 Å
Volume 145.1 Å³ per formula unit, formation energy -1418 kJ/mol